Crystal structures (calculated, from a machine-learned potential, ±0.04 eV/atom)

### TlFeV4S8
Space group C2/m (No. 12), 28 atoms in the conventional cell
Cell: a = 17.188 Å, b = 3.297 Å, c = 8.433 Å, β = 104.61 °
Tl ×2 at 0.0000 0.5000 0.0000
V ×4 at 0.2109 0.5000 0.8578
V ×4 at 0.1473 0.5000 0.4945
Fe ×2 at 0.5000 0.5000 0.5000
S ×4 at 0.3422 0.5000 0.0032
S ×4 at 0.2591 0.5000 0.3398
S ×4 at 0.4182 0.5000 0.6812
S ×4 at 0.0692 0.5000 0.6707
Volume 231.2 Å³ per formula unit, formation energy -0.908 eV/atom

---

### FeUS3
Space group Cmcm (No. 63), 20 atoms in the conventional cell
Cell: a = 3.781 Å, b = 11.574 Å, c = 8.662 Å
U ×4 at 0.0000 0.2437 0.2500
Fe ×4 at 0.5000 0.5000 0.5000
S ×8 at 0.5000 0.1417 0.0569
S ×4 at 0.5000 0.4157 0.2500
Volume 94.8 Å³ per formula unit, formation energy -1.312 eV/atom

---

### FeV2S4
Space group C2/m (No. 12), 14 atoms in the conventional cell
Cell: a = 12.535 Å, b = 3.254 Å, c = 5.798 Å, β = 115.39 °
V ×4 at 0.2421 0.5000 0.1916
Fe ×2 at 0.5000 0.5000 0.5000
S ×4 at 0.1105 0.0000 0.9504
S ×4 at 0.1401 0.5000 0.4790
Volume 106.8 Å³ per formula unit, formation energy -0.957 eV/atom

---

### Y4FeS7
Space group Cm (No. 8), 24 atoms in the conventional cell
Cell: a = 12.370 Å, b = 3.784 Å, c = 11.340 Å, β = 105.53 °
Y ×2 at 0.3111 0.0000 0.2163
Y ×2 at 0.1964 0.5000 0.8034
Y ×2 at 0.0046 0.0000 0.0069
Y ×2 at 0.3854 0.5000 0.5642
Fe ×2 at 0.1109 0.0000 0.4236
S ×2 at 0.2516 0.0000 0.6362
S ×2 at 0.2263 0.5000 0.3536
S ×2 at 0.1666 0.5000 0.0536
S ×2 at 0.3432 0.0000 0.9479
S ×2 at 0.4692 0.5000 0.2265
S ×2 at 0.0374 0.0000 0.7836
S ×2 at 0.4977 0.0000 0.4842
Volume 255.7 Å³ per formula unit, formation energy -2.083 eV/atom

---

### YFe2S4
Space group Imma (No. 74), 28 atoms in the conventional cell
Cell: a = 7.342 Å, b = 7.497 Å, c = 10.398 Å
Y ×4 at 0.0000 0.5000 0.0000
Fe ×4 at 0.0000 0.2500 0.6298
Fe ×4 at 0.2500 0.7500 0.7500
S ×8 at 0.5000 0.5154 0.7582
S ×8 at 0.2589 0.2500 0.0101
Volume 143.1 Å³ per formula unit, formation energy -1.089 eV/atom

---

### Yb2FeS4
Space group Fd-3m (No. 227), 56 atoms in the conventional cell, origin choice 2
Cell: a = 10.840 Å
Yb ×16 at 0.5000 0.7500 0.2500
Fe ×8 at 0.1250 0.1250 0.6250
S ×32 at 0.7468 0.2468 0.7468
Volume 159.2 Å³ per formula unit, formation energy -1.599 eV/atom

---

### ZnFeS2
Space group R3m (No. 160), 12 atoms in the conventional cell
Cell: a = 3.824 Å, c = 18.844 Å
Zn ×3 at 0.0000 0.0000 0.9999
Fe ×3 at 0.6667 0.3333 0.8331
S ×3 at 0.0000 0.0000 0.8756
S ×3 at 0.6667 0.3333 0.7080
Volume 79.5 Å³ per formula unit, formation energy -0.743 eV/atom

---

### ZnFe2S5
Space group P2_1/m (No. 11), 16 atoms in the conventional cell
Cell: a = 6.159 Å, b = 3.550 Å, c = 13.340 Å, β = 93.10 °
Zn ×2 at 0.4083 0.7500 0.8093
Fe ×2 at 0.0138 0.2500 0.9023
Fe ×2 at 0.9917 0.7500 0.4031
S ×2 at 0.7868 0.7500 0.2522
S ×2 at 0.2426 0.7500 0.9720
S ×2 at 0.2110 0.7500 0.5406
S ×2 at 0.7919 0.7500 0.6543
S ×2 at 0.2194 0.2500 0.1905
Volume 145.6 Å³ per formula unit, formation energy -0.424 eV/atom

Crystal structure (±0.03 eV/atom)

### ZnFe4S8
Space group R-3m (No. 166), 39 atoms in the conventional cell
Cell: a = 6.602 Å, c = 17.962 Å
Zn ×3 at 0.0000 0.0000 0.5000; neighbours 6 S at 2.48 Å
Fe ×9 at 0.1667 0.3333 0.3333; neighbours 6 S at 2.30 Å
Fe ×3 at 0.3333 0.6667 0.6667; neighbours 6 S at 2.38 Å
S ×18 at 0.8390 0.6781 0.4078; neighbours 3 Fe at 2.30–2.38 Å, 1 Zn at 2.48 Å
S ×6 at 0.3333 0.6667 0.4054; neighbours 3 Fe at 2.30 Å
Volume 226.0 Å³ per formula unit, formation energy -0.377 eV/atom